## Crystal structures (calculated, ±0.7 kcal/mol per atom)

### Dy3TaO7
Space group C222_1 (No. 20), 44 atoms in the conventional cell
Cell: a = 7.437 Å, b = 10.472 Å, c = 7.442 Å
Dy ×8; neighbours 7 O at 2.20–2.46 Å
Dy ×4; neighbours 8 O at 2.31–2.87 Å
Ta ×4; neighbours 6 O at 1.93–2.01 Å
O ×4; neighbours 2 Ta at 1.99 Å, 2 Dy at 2.46 Å
O ×4; neighbours 4 Dy at 2.20–2.36 Å
O ×8; neighbours 1 Ta at 1.93 Å, 3 Dy at 2.26–2.87 Å
O ×4; neighbours 4 Dy at 2.26–2.31 Å
O ×8; neighbours 1 Ta at 2.01 Å, 3 Dy at 2.27–2.40 Å
Volume 144.9 Å³ per formula unit, formation energy -945 kcal/mol

### Dy3TaO7
Space group P1 (No. 1), 22 atoms in the conventional cell
Cell: a = 5.348 Å, b = 7.444 Å, c = 8.189 Å, α = 63.92 °, β = 87.17 °, γ = 88.50 °
Dy ×1; neighbours 6 O at 2.09–2.51 Å
Dy ×1; neighbours 7 O at 2.19–2.50 Å
Dy ×1; neighbours 8 O at 2.19–2.95 Å
Dy ×1; neighbours 7 O at 2.10–2.75 Å
Dy ×1; neighbours 7 O at 2.20–2.41 Å
Dy ×1; neighbours 6 O at 2.19–2.40 Å
Ta ×1; neighbours 6 O at 1.92–2.13 Å
Ta ×1; neighbours 6 O at 1.91–2.21 Å
O ×1; neighbours 4 Dy at 2.19–2.26 Å
O ×1; neighbours 1 Ta at 1.93 Å, 3 Dy at 2.43–2.51 Å
O ×1; neighbours 2 Ta at 1.98–2.21 Å, 2 Dy at 2.32–2.75 Å
O ×1; neighbours 1 Ta at 2.07 Å, 3 Dy at 2.21–2.30 Å
O ×1; neighbours 1 Ta at 1.94 Å, 3 Dy at 2.28–2.75 Å
O ×1; neighbours 4 Dy at 2.21–2.27 Å
O ×1; neighbours 1 Ta at 1.92 Å, 2 Dy at 2.20–2.30 Å
O ×1; neighbours 2 Ta at 1.98–2.12 Å, 2 Dy at 2.28–2.95 Å
O ×1; neighbours 3 Dy at 2.09–2.35 Å
O ×1; neighbours 1 Ta at 2.13 Å, 3 Dy at 2.19–2.39 Å
O ×1; neighbours 1 Ta at 1.96 Å, 3 Dy at 2.29–2.43 Å
O ×1; neighbours 1 Ta at 1.91 Å, 2 Dy at 2.31–2.37 Å
O ×1; neighbours 1 Ta at 2.01 Å, 3 Dy at 2.40–2.46 Å
O ×1; neighbours 4 Dy at 2.24–2.41 Å
Volume 146.2 Å³ per formula unit, formation energy -925 kcal/mol

### Dy2TeO6
Space group P2_12_12_1 (No. 19), 36 atoms in the conventional cell
Cell: a = 5.252 Å, b = 9.060 Å, c = 9.933 Å
Dy ×4; neighbours 8 O at 2.23–3.11 Å
Dy ×4; neighbours 7 O at 2.26–2.50 Å
Te ×4; neighbours 6 O at 1.89–1.95 Å
O ×4; neighbours 1 Te at 1.91 Å, 2 Dy at 2.23–2.26 Å
O ×4; neighbours 1 Te at 1.89 Å, 2 Dy at 2.26–2.29 Å
O ×4; neighbours 1 Te at 1.90 Å, 2 Dy at 2.29 Å
O ×4; neighbours 1 Te at 1.93 Å, 3 Dy at 2.29–3.11 Å
O ×4; neighbours 1 Te at 1.94 Å, 3 Dy at 2.32–2.59 Å
O ×4; neighbours 1 Te at 1.95 Å, 3 Dy at 2.29–2.50 Å
Volume 118.2 Å³ per formula unit, formation energy -591 kcal/mol

### Dy2Te3O9
Space group P2_1/c (No. 14), 112 atoms in the conventional cell
Cell: a = 13.652 Å, b = 5.361 Å, c = 22.666 Å, β = 98.71 °
Dy ×4; neighbours 9 O at 2.28–3.12 Å
Dy ×4; neighbours 8 O at 2.27–2.63 Å
Dy ×4; neighbours 8 O at 2.29–2.52 Å
Dy ×4; neighbours 7 O at 2.24–2.45 Å
Te ×4; neighbours 3 O at 1.84–1.90 Å
Te ×4; neighbours 4 O at 1.87–2.42 Å
Te ×4; neighbours 3 O at 1.87–1.91 Å
Te ×4; neighbours 3 O at 1.85–1.88 Å
Te ×4; neighbours 3 O at 1.88 Å
Te ×4; neighbours 4 O at 1.86–2.32 Å
O ×4; neighbours 2 Te at 1.88–2.42 Å, 1 Dy at 2.31 Å
O ×4; neighbours 1 Te at 1.90 Å, 2 Dy at 2.39–2.41 Å
O ×4; neighbours 1 Te at 1.90 Å, 3 Dy at 2.40–2.52 Å
O ×4; neighbours 1 Te at 1.86 Å, 2 Dy at 2.31–2.59 Å
O ×4; neighbours 1 Te at 1.88 Å, 2 Dy at 2.31–2.48 Å
O ×4; neighbours 1 Te at 1.85 Å, 1 Dy at 2.24 Å
O ×4; neighbours 1 Te at 1.90 Å, 2 Dy at 2.28–2.52 Å
O ×4; neighbours 1 Te at 1.89 Å, 3 Dy at 2.35–3.12 Å
O ×4; neighbours 1 Te at 1.94 Å, 3 Dy at 2.26–2.63 Å
O ×4; neighbours 1 Te at 1.91 Å, 2 Dy at 2.27–2.38 Å
O ×4; neighbours 1 Te at 1.91 Å, 2 Dy at 2.34–2.37 Å
O ×4; neighbours 1 Te at 1.93 Å, 2 Dy at 2.36 Å
O ×4; neighbours 1 Te at 1.84 Å
O ×4; neighbours 1 Te at 1.89 Å, 2 Dy at 2.30 Å
O ×4; neighbours 1 Te at 1.87 Å, 1 Dy at 2.27 Å
O ×4; neighbours 1 Te at 1.87 Å, 1 Dy at 2.32 Å
O ×4; neighbours 2 Te at 1.87–2.32 Å, 1 Dy at 2.37 Å
O ×4; neighbours 1 Te at 1.87 Å, 2 Dy at 2.29–2.51 Å
Volume 205.0 Å³ per formula unit, formation energy -725 kcal/mol

## Crystal structures (±3 kJ/mol per atom)

### Dy2Te4O11
Space group C2/c (No. 15), 68 atoms in the conventional cell
Cell: a = 12.369 Å, b = 5.102 Å, c = 15.967 Å, β = 106.19 °
Dy ×8 at 0.8809 0.2535 0.9628
Te ×8 at 0.6213 0.2236 0.7006
Te ×8 at 0.1281 0.7211 0.3729
O ×8 at 0.8510 0.0578 0.8306
O ×8 at 0.9752 0.4153 0.4033
O ×8 at 0.2487 0.4385 0.1285
O ×8 at 0.0697 0.8901 0.4542
O ×8 at 0.7923 0.5425 0.5539
O ×4 at 0.0000 0.8558 0.7500
Volume 241.9 Å³ per formula unit, formation energy -3390 kJ/mol

### Dy2Ti2O7
Space group P2_1 (No. 4), 44 atoms in the conventional cell
Cell: a = 7.477 Å, b = 5.306 Å, c = 12.983 Å, β = 98.40 °
Dy ×2 at 0.7325 0.2705 0.9205
Dy ×2 at 0.6422 0.8576 0.5658
Dy ×2 at 0.7843 0.7492 0.1300
Dy ×2 at 0.8537 0.2816 0.3859
Ti ×2 at 0.5718 0.7842 0.3208
Ti ×2 at 0.5304 0.2684 0.1211
Ti ×2 at 0.9113 0.2943 0.6733
Ti ×2 at 0.9700 0.7676 0.8757
O ×2 at 0.5127 0.9359 0.1794
O ×2 at 0.5743 0.0626 0.4071
O ×2 at 0.6723 0.1757 0.6878
O ×2 at 0.7216 0.8437 0.8854
O ×2 at 0.6378 0.5667 0.4317
O ×2 at 0.5557 0.5430 0.0238
O ×2 at 0.6277 0.4551 0.2320
O ×2 at 0.8676 0.5932 0.6158
O ×2 at 0.9252 0.4331 0.8219
O ×2 at 0.8266 0.8749 0.3049
O ×2 at 0.7723 0.1589 0.0897
O ×2 at 0.9117 0.0866 0.5540
O ×2 at 0.0431 0.0404 0.9749
O ×2 at 0.0120 0.9552 0.7654
Volume 127.4 Å³ per formula unit, formation energy -3876 kJ/mol

### Dy2Ti2O7
Space group C2/m (No. 12), 176 atoms in the conventional cell
Cell: a = 12.414 Å, b = 7.121 Å, c = 23.516 Å, β = 100.59 °
Dy ×8 at 0.8836 0.7525 0.3725
Dy ×2 at 0.0000 0.5000 0.5000
Dy ×4 at 0.6401 0.5000 0.3872
Dy ×4 at 0.6237 0.5000 0.8749
Dy ×2 at 0.5000 0.5000 0.0000
Dy ×8 at 0.3733 0.7495 0.8753
Dy ×4 at 0.2505 0.0000 0.7503
Ti ×4 at 0.6256 0.0000 0.3674
Ti ×4 at 0.2500 0.2500 0.5000
Ti ×2 at 0.0000 0.0000 0.5000
Ti ×8 at 0.4934 0.7454 0.7480
Ti ×4 at 0.2412 0.5000 0.7493
Ti ×4 at 0.7500 0.2500 0.0000
Ti ×4 at 0.6210 0.0000 0.8739
Ti ×2 at 0.5000 0.0000 0.0000
O ×4 at 0.4932 0.0000 0.4043
O ×4 at 0.7639 0.5000 0.4735
O ×8 at 0.6952 0.8083 0.4174
O ×8 at 0.1026 0.2164 0.5149
O ×4 at 0.2253 0.0000 0.6584
O ×4 at 0.4833 0.5000 0.4177
O ×4 at 0.5542 0.5000 0.7689
O ×8 at 0.4592 0.7192 0.6669
O ×8 at 0.3530 0.7016 0.7681
O ×4 at 0.4682 0.5000 0.9058
O ×4 at 0.2271 0.5000 0.6610
O ×8 at 0.7060 0.2051 0.9172
O ×4 at 0.2450 0.5000 0.8316
O ×8 at 0.1442 0.7088 0.7321
O ×4 at 0.3101 0.5000 0.0199
O ×4 at 0.7202 0.0000 0.1554
O ×8 at 0.5391 0.2018 0.8316
O ×8 at 0.6054 0.2051 0.0201
O ×4 at 0.5018 0.0000 0.9176
O ×4 at 0.4306 0.0000 0.7246
Volume 127.7 Å³ per formula unit, formation energy -3829 kJ/mol

### Dy2TiO5
Space group P1 (No. 1), 40 atoms in the conventional cell
Cell: a = 6.952 Å, b = 7.228 Å, c = 12.542 Å, α = 73.67 °, β = 74.50 °, γ = 62.18 °
Dy ×1 at 0.9832 0.0257 0.0314
Dy ×1 at 0.5215 0.4743 0.0119
Dy ×1 at 0.7270 0.2513 0.7613
Dy ×1 at 0.5020 0.9899 0.9965
Dy ×1 at 0.5250 0.5035 0.4857
Dy ×1 at 0.0090 0.0263 0.4799
Dy ×1 at 0.2663 0.7232 0.2512
Dy ×1 at 0.9973 0.5221 0.5324
Dy ×1 at 0.5724 0.7711 0.7466
Dy ×1 at 0.0159 0.5199 0.9699
Ti ×1 at 0.2070 0.2375 0.7553
Ti ×1 at 0.7563 0.2573 0.2552
Ti ×1 at 0.5397 0.9602 0.4832
Ti ×1 at 0.7552 0.7600 0.2338
Ti ×1 at 0.2519 0.2626 0.2418
O ×1 at 0.7127 0.1617 0.9430
O ×1 at 0.1652 0.2154 0.9168
O ×1 at 0.1951 0.7037 0.4329
O ×1 at 0.9102 0.4608 0.7282
O ×1 at 0.6900 0.6934 0.9145
O ×1 at 0.7787 0.8505 0.5784
O ×1 at 0.5195 0.0832 0.7813
O ×1 at 0.6720 0.1776 0.4155
O ×1 at 0.8702 0.9630 0.2199
O ×1 at 0.7029 0.7439 0.4052
O ×1 at 0.4393 0.5320 0.8385
O ×1 at 0.4729 0.3606 0.2162
O ×1 at 0.3121 0.3397 0.6021
O ×1 at 0.4690 0.9470 0.2055
O ×1 at 0.4157 0.7930 0.5869
O ×1 at 0.1408 0.0294 0.7623
O ×1 at 0.2867 0.1450 0.4139
O ×1 at 0.0554 0.5325 0.2692
O ×1 at 0.2731 0.3241 0.0807
O ×1 at 0.0479 0.1361 0.2895
O ×1 at 0.8230 0.3078 0.5684
O ×1 at 0.8516 0.7662 0.0767
O ×1 at 0.8371 0.3375 0.0905
O ×1 at 0.6397 0.5405 0.2876
O ×1 at 0.3087 0.7896 0.0672
Volume 105.6 Å³ per formula unit, formation energy -2793 kJ/mol

### Dy2TiO5
Space group P2_1/m (No. 11), 16 atoms in the conventional cell
Cell: a = 4.099 Å, b = 10.371 Å, c = 5.846 Å, β = 109.91 °
Dy ×4 at 0.8525 0.9294 0.2143
Ti ×2 at 0.8795 0.2500 0.1600
O ×4 at 0.9700 0.3778 0.3984
O ×4 at 0.2872 0.9051 0.0774
O ×2 at 0.7313 0.7500 0.9412
Volume 116.8 Å³ per formula unit, formation energy -2792 kJ/mol

### Dy2Ti2O7
Space group Fd-3m (No. 227), 88 atoms in the conventional cell, origin choice 2
Cell: a = 10.067 Å
Dy ×16 at 0.2500 0.5000 0.2500
Ti ×16 at 0.0000 0.0000 0.0000
O ×48 at 0.1250 0.1250 0.9202
O ×8 at 0.1250 0.6250 0.1250
Volume 127.5 Å³ per formula unit, formation energy -3863 kJ/mol

### Dy2Ti2O7
Space group P-1 (No. 2), 22 atoms in the conventional cell
Cell: a = 6.916 Å, b = 6.955 Å, c = 7.579 Å, α = 92.53 °, β = 116.98 °, γ = 114.55 °
Dy ×2 at 0.2448 0.4927 0.7107
Dy ×2 at 0.7789 0.9991 0.7103
Ti ×2 at 0.2961 0.9905 0.8000
Ti ×2 at 0.0906 0.3821 0.1525
O ×2 at 0.3843 0.3886 0.2669
O ×2 at 0.0209 0.6300 0.1409
O ×2 at 0.5776 0.2112 0.0253
O ×2 at 0.9844 0.6439 0.6313
O ×2 at 0.9004 0.0805 0.0579
O ×2 at 0.3925 0.9381 0.6158
O ×2 at 0.8632 0.8538 0.3098
Volume 141.6 Å³ per formula unit, formation energy -3772 kJ/mol

### Dy10Ti6O27
Space group P1 (No. 1), 86 atoms in the conventional cell
Cell: a = 7.190 Å, b = 7.194 Å, c = 23.844 Å, α = 82.28 °, β = 82.25 °, γ = 61.79 °
Dy: neighbours 5 to 8 O at 2.09–3.15 Å
Ti: neighbours 5 to 6 O at 1.79–2.52 Å
O: neighbours 1 to 4 Dy at 2.09–3.15 Å, 0 to 3 Ti at 1.79–2.52 Å
Volume 536.7 Å³ per formula unit, formation energy -15010 kJ/mol